# Relaxed crystal structures (calculated, machine-learned potential, ±0.05 eV per atom)

### CuH10SO9
Space group P-1 (No. 2), 42 atoms in the conventional cell
Cell: a = 6.621 Å, b = 7.504 Å, c = 10.024 Å, α = 77.36 °, β = 76.43 °, γ = 67.49 °
Cu ×1 at 0.0000 0.0000 0.0000; neighbours 4 O at 1.87–2.03 Å
Cu ×1 at 0.0000 0.0000 0.5000; neighbours 6 O at 1.97–2.41 Å
H ×2 at 0.6611 0.6133 0.4944
H ×2 at 0.0692 0.5437 0.6651; neighbours 1 O at 0.98 Å
H ×2 at 0.1109 0.8013 0.7368; neighbours 1 O at 1.02 Å
H ×2 at 0.3958 0.7980 0.8011; neighbours 1 O at 0.98 Å
H ×2 at 0.3631 0.3280 0.2576; neighbours 1 O at 0.96 Å
H ×2 at 0.6894 0.1398 0.6895; neighbours 1 O at 0.97 Å
H ×2 at 0.3488 0.4849 0.4852
H ×2 at 0.1020 0.6856 0.9409; neighbours 1 O at 0.96 Å
H ×2 at 0.6327 0.9648 0.6606; neighbours 1 O at 0.99 Å
H ×2 at 0.3038 0.7680 0.6121; neighbours 1 O at 0.97 Å
S ×2 at 0.9736 0.2856 0.7349; neighbours 4 O at 1.44–1.58 Å
O ×2 at 0.4814 0.2060 0.2760; neighbours 2 H at 0.96 Å
O ×2 at 0.8880 0.8233 0.1587; neighbours 1 S at 1.47 Å, 1 Cu at 2.03 Å
O ×2 at 0.1164 0.8043 0.8872; neighbours 1 H at 0.96 Å, 1 Cu at 1.87 Å
O ×2 at 0.8523 0.2170 0.3653; neighbours 2 H at 0.97–1.02 Å, 1 Cu at 1.97 Å
O ×2 at 0.7473 0.2928 0.7796; neighbours 1 S at 1.44 Å
O ×2 at 0.0497 0.4950 0.2735; neighbours 1 H at 0.98 Å, 1 S at 1.58 Å
O ×2 at 0.5334 0.0656 0.9720; neighbours 1 O at 1.21 Å
O ×2 at 0.7057 0.0617 0.6191; neighbours 2 H at 0.97 Å, 1 Cu at 1.97 Å
O ×2 at 0.0754 0.2277 0.5999; neighbours 1 S at 1.44 Å, 1 Cu at 2.41 Å
Volume 221.3 Å³ per formula unit, formation energy -20.60 eV per formula unit

### HfB2
Space group P6/mmm (No. 191), 3 atoms in the conventional cell
Cell: a = 3.135 Å, c = 3.468 Å
Hf ×1 at 0.0000 0.0000 0.0000; neighbours 12 B at 2.51 Å, 8 Hf at 3.13–3.47 Å
B ×2 at 0.3333 0.6667 0.5000; neighbours 3 B at 1.81 Å, 6 Hf at 2.51 Å
Volume 29.5 Å³ per formula unit, formation energy -3.25 eV per formula unit

### BaMgSb2O6
Space group P312 (No. 149), 10 atoms in the conventional cell
Cell: a = 5.496 Å, c = 6.301 Å
Ba ×1 at 0.3333 0.6667 0.0000; neighbours 6 O at 2.74 Å
Mg ×1 at 0.3333 0.6667 0.5000; neighbours 6 O at 2.11 Å
Sb ×1 at 0.0000 0.0000 0.5000; neighbours 6 O at 2.00 Å
Sb ×1 at 0.6667 0.3333 0.5000; neighbours 6 O at 2.30 Å
O ×6 at 0.6809 0.9725 0.6727; neighbours 2 Sb at 2.00–2.30 Å, 1 Mg at 2.11 Å, 1 Ba at 2.74 Å
Volume 164.8 Å³ per formula unit, formation energy -20.82 eV per formula unit

### V3O5F
Space group P1 (No. 1), 18 atoms in the conventional cell
Cell: a = 5.410 Å, b = 5.416 Å, c = 6.996 Å, α = 72.98 °, β = 72.94 °, γ = 72.48 °
V ×1 at 0.3431 0.3494 0.1409; neighbours 5 O at 1.79–2.09 Å, 1 F at 2.14 Å, 1 V at 2.86 Å
V ×1 at 0.6927 0.6236 0.3276; neighbours 5 O at 1.73–2.04 Å, 1 F at 2.14 Å
V ×1 at 0.3410 0.3485 0.6638; neighbours 5 O at 1.94–2.05 Å, 1 F at 2.04 Å
V ×1 at 0.6632 0.6697 0.8257; neighbours 6 O at 1.80–1.98 Å, 2 V at 2.85 Å
V ×1 at 0.9746 0.9805 0.4977; neighbours 4 O at 1.73–2.03 Å, 2 F at 2.04–2.06 Å, 1 V at 2.85 Å
V ×1 at 0.9893 0.9968 0.0053; neighbours 5 O at 1.94–2.00 Å, 1 F at 2.05 Å
O ×1 at 0.0305 0.6455 0.6757; neighbours 3 V at 1.87–1.95 Å
O ×1 at 0.7553 0.7672 0.0430; neighbours 3 V at 1.88–1.98 Å
O ×1 at 0.4325 0.4334 0.3665; neighbours 3 V at 1.90–1.98 Å
O ×1 at 0.8930 0.8971 0.3075; neighbours 3 V at 1.73–2.04 Å
O ×1 at 0.2303 0.2285 0.9766; neighbours 3 V at 1.79–2.05 Å
O ×1 at 0.5730 0.5834 0.6296; neighbours 3 V at 1.80–1.99 Å
O ×1 at 0.3023 0.6981 0.9972; neighbours 3 V at 1.84–1.96 Å
O ×1 at 0.9690 0.3614 0.3398; neighbours 3 V at 1.73–2.09 Å
O ×1 at 0.6428 0.0377 0.6738; neighbours 3 V at 1.85–1.96 Å
O ×1 at 0.6971 0.3114 0.9967; neighbours 3 V at 1.87–1.95 Å
F ×1 at 0.3649 0.9644 0.3409; neighbours 3 V at 2.06–2.14 Å
F ×1 at 0.1053 0.1036 0.6919; neighbours 3 V at 2.04–2.05 Å
Volume 91.1 Å³ per formula unit, formation energy -23.45 eV per formula unit

### MgDyAg2
Space group Fm-3m (No. 225), 16 atoms in the conventional cell
Cell: a = 6.926 Å
Dy ×4 at 0.0000 0.0000 0.0000; neighbours 8 Ag at 3.00 Å, 6 Mg at 3.46 Å
Mg ×4 at 0.5000 0.5000 0.5000; neighbours 8 Ag at 3.00 Å, 6 Dy at 3.46 Å
Ag ×8 at 0.2500 0.7500 0.2500; neighbours 4 Dy at 3.00 Å, 4 Mg at 3.00 Å, 6 Ag at 3.46 Å
Volume 83.1 Å³ per formula unit, formation energy -1.05 eV per formula unit

### Mo2TeSe3
Space group P3m1 (No. 156), 12 atoms in the conventional cell
Cell: a = 3.332 Å, c = 35.108 Å
Te ×1 at 0.6667 0.3333 0.7103; neighbours 3 Mo at 2.68 Å
Te ×1 at 0.6667 0.3333 0.6037; neighbours 3 Mo at 2.69 Å
Mo ×1 at 0.6667 0.3333 0.0999; neighbours 6 Se at 2.53 Å
Mo ×1 at 0.6667 0.3333 0.4640; neighbours 6 Se at 2.53 Å
Mo ×1 at 0.0000 0.0000 0.2820; neighbours 6 Se at 2.53 Å
Mo ×1 at 0.0000 0.0000 0.6570; neighbours 6 Te at 2.68 Å, 6 Mo at 3.33 Å
Se ×1 at 0.6667 0.3333 0.3289; neighbours 3 Mo at 2.53 Å
Se ×1 at 0.0000 0.0000 0.0530; neighbours 3 Mo at 2.53 Å
Se ×1 at 0.0000 0.0000 0.4171; neighbours 3 Mo at 2.53 Å
Se ×1 at 0.0000 0.0000 0.1468; neighbours 3 Mo at 2.53 Å
Se ×1 at 0.0000 0.0000 0.5109; neighbours 3 Mo at 2.53 Å
Se ×1 at 0.6667 0.3333 0.2351; neighbours 3 Mo at 2.53 Å
Volume 168.8 Å³ per formula unit, formation energy -3.67 eV per formula unit

LiCuPO4
Space group P31c (No. 159), 42 atoms in the conventional cell
Cell: a = 7.301 Å, c = 9.565 Å
Li ×6 at 0.0632 0.5675 0.4943
Cu ×6 at 0.2319 0.9462 0.2757
P ×2 at 0.3333 0.6667 0.1675
P ×2 at 0.0000 0.0000 0.0098
P ×2 at 0.3333 0.6667 0.7719
O ×6 at 0.0967 0.8693 0.4565
O ×6 at 0.2943 0.8428 0.1122
O ×6 at 0.4155 0.8917 0.8287
O ×2 at 0.3333 0.6667 0.3276
O ×2 at 0.0000 0.0000 0.1762
O ×2 at 0.3333 0.6667 0.6120
Volume 73.6 Å³ per formula unit, formation energy -14.52 eV per formula unit

---

HgGaCl4
Space group P-1 (No. 2), 12 atoms in the conventional cell
Cell: a = 6.347 Å, b = 6.428 Å, c = 9.173 Å, α = 83.60 °, β = 74.50 °, γ = 62.02 °
Ga ×2 at 0.3823 0.8535 0.7519
Hg ×2 at 0.9310 0.5144 0.8804
Cl ×2 at 0.7503 0.5380 0.6679
Cl ×2 at 0.3270 0.8320 0.9963
Cl ×2 at 0.1146 0.8217 0.6661
Cl ×2 at 0.4130 0.1710 0.6764
Volume 159.2 Å³ per formula unit, formation energy -6.96 eV per formula unit

---

MgLu2Se4
Space group I-42d (No. 122), 28 atoms in the conventional cell
Cell: a = 8.421 Å, c = 8.713 Å
Lu ×8 at 0.2500 0.1337 0.3750
Mg ×4 at 0.0000 0.5000 0.2500
Se ×16 at 0.3035 0.0646 0.0664
Volume 154.4 Å³ per formula unit, formation energy -12.87 eV per formula unit
Same arrangement of atoms: SmGd2S4, SrLa2Se4, PbCe2S4, MgGd2Se4

---

PrAgPb
Space group P6_3mc (No. 186), 6 atoms in the conventional cell
Cell: a = 4.795 Å, c = 7.621 Å
Pr ×2 at 0.0000 0.0000 0.4963
Ag ×2 at 0.3333 0.6667 0.7974
Pb ×2 at 0.6667 0.3333 0.7134
Volume 75.9 Å³ per formula unit, formation energy -1.87 eV per formula unit
Same arrangement of atoms: YAuSn, LaAgPb, NdCdTl, HfCuGa

---

Ba2CrO4
Space group Pnma (No. 62), 28 atoms in the conventional cell
Cell: a = 7.607 Å, b = 5.863 Å, c = 10.441 Å
Ba ×4 at 0.9936 0.7500 0.6948
Ba ×4 at 0.6486 0.7500 0.4249
Cr ×4 at 0.7188 0.7500 0.0789
O ×8 at 0.1904 0.0033 0.8511
O ×4 at 0.8130 0.7500 0.9211
O ×4 at 0.0110 0.2500 0.5812
Volume 116.4 Å³ per formula unit, formation energy -19.43 eV per formula unit

---

LiSnPO4
Space group Pc (No. 7), 14 atoms in the conventional cell
Cell: a = 5.659 Å, b = 4.927 Å, c = 8.910 Å, β = 123.95 °
Li ×2 at 0.4349 0.3023 0.7031
Sn ×2 at 0.9106 0.3440 0.2102
P ×2 at 0.7311 0.1725 0.4655
O ×2 at 0.6540 0.1314 0.9508
O ×2 at 0.6231 0.3224 0.5696
O ×2 at 0.0496 0.2185 0.5696
O ×2 at 0.5886 0.2920 0.2730
Volume 103.0 Å³ per formula unit, formation energy -15.91 eV per formula unit

---

Mg16Al12Ga
Space group I-43m (No. 217), 58 atoms in the conventional cell
Cell: a = 10.477 Å
Mg ×8 at 0.1669 0.8331 0.1669
Mg ×24 at 0.6427 0.3573 0.9567
Al ×24 at 0.5914 0.4086 0.2225
Ga ×2 at 0.0000 0.0000 0.0000
Volume 575.0 Å³ per formula unit, formation energy -0.52 eV per formula unit
Same arrangement of atoms: LiMg16Al12, Mg16Al12Ge, Mg16Al12Br, Mg16Al12Te

---

TbB4
Space group P4/mbm (No. 127), 20 atoms in the conventional cell
Cell: a = 8.479 Å, c = 4.187 Å
Tb ×4 at 0.1400 0.6400 0.0000
B ×8 at 0.3718 0.4435 0.0000
B ×4 at 0.0000 0.0000 0.3075
B ×4 at 0.5645 0.0645 0.5000
Volume 75.2 Å³ per formula unit, formation energy 2.87 eV per formula unit